Crystal structures of Sr4CaCu4YGa2O14 (calculated, machine-learned potential, ±7 meV/atom)

1) P1, 374.3 Å³ per formula unit, energy above the lowest 221 meV/atom; a = 6.648 Å, b = 6.906 Å, c = 8.559 Å, α = 83.9 °, β = 79.6 °, γ = 76.0 °
   Sr: 7 to 8 O at 2.36–3.35 Å
   Ca: 8 O at 2.19–3.02 Å
   Y: 7 O at 2.18–3.07 Å
   Ga: 4 O at 1.81–1.91 Å
   Cu: 2 to 4 O at 1.76–2.13 Å, 0 to 1 Cu at 2.44 Å
   O: 0 to 2 Cu at 1.76–2.13 Å, 0 to 3 Sr at 2.36–3.35 Å, 0 to 1 Ca at 2.19–3.02 Å, 0 to 2 Ga at 1.81–1.91 Å, 0 to 1 Y at 2.18–3.07 Å, 0 to 1 O at 1.52 Å
2) C2, 329.5 Å³ per formula unit, energy above the lowest 0 meV/atom; a = 23.495 Å, b = 5.325 Å, c = 5.414 Å, β = 103.3 °
   Sr: 9 O at 2.44–3.06 Å
   Ca: 8 O at 2.41–2.47 Å
   Y: 8 O at 2.36–2.40 Å
   Ga: 4 O at 1.83–1.89 Å
   Cu: 5 O at 1.90–2.36 Å
   O: 0 to 2 Ga at 1.83–1.89 Å, 2 to 4 Sr at 2.44–3.06 Å, 0 to 2 Cu at 1.90–2.36 Å, 0 to 1 Y at 2.36–2.40 Å, 0 to 1 Ca at 2.41–2.47 Å